MgETl2 (Fm-3m), E = La, Pm, Dy, Ho, Er and Lu (calculated, machine-learned potential, ±1.2 kcal/mol per atom)

compound  a (Å)  volume per formula unit (Å³)  E–Tl distance (Å)  formation energy (kcal/mol)
MgLaTl2   7.527  106.6                         3.26               -37
MgPmTl2   7.401  101.3                         3.20               -35
MgDyTl2   7.331  98.5                          3.17               -31
MgHoTl2   7.318  98.0                          3.17               -30
MgErTl2   7.308  97.6                          3.16               -29
MgLuTl2   7.257  95.5                          3.14               -26

---

MgQZn2 (Fm-3m), Q = La, Pr, Nd, Gd and Tb (±0.05 eV/atom)

compound,a (Å),volume per formula unit (Å³),Q–Zn distance (Å),formation energy from the elements (eV/atom)
MgLaZn2,7.057,87.9,3.06,-0.331
MgPrZn2,6.936,83.4,3.00,-0.349
MgNdZn2,6.907,82.4,2.99,-0.346
MgGdZn2,6.828,79.6,2.96,-0.325
MgTbZn2,6.793,78.4,2.94,-0.329

---

MgQ2Al (Fm-3m), Q = Sc, Y and La (±1.2 kcal/mol per atom)

| compound | a (Å) | volume per formula unit (Å³) | formation energy from the elements (kcal/mol) |
| --- | --- | --- | --- |
| MgSc2Al | 6.900 | 82.1 | -28 |
| MgY2Al | 7.326 | 98.3 | -31 |
| MgLa2Al | 7.701 | 114.2 | -27 |

---

MgT2O4 (Fd-3m), T = Al, Ga and In (±0.03 eV per atom)

compound,a (Å),T–O distance (Å),energy of formation (eV per formula unit)
MgAl2O4,8.056,1.91,-24.00
MgGa2O4,8.308,1.99,-17.84
MgIn2O4,8.892,2.17,-15.59

---

MgR2O4 (Fd-3m), R = Sc, V, Cr and Fe (±3 kJ/mol per atom)

compound,a (Å),volume per formula unit (Å³),R–O distance (Å),formation energy (kJ/mol)
MgSc2O4,8.725,83.0,2.11,-2495
MgV2O4,8.392,73.9,2.02,-1856
MgCr2O4,8.315,71.8,1.99,-1774
MgFe2O4,8.410,74.4,2.02,-1428

---

MgQ2S4 (Fd-3m), Q = Ti, Cr, Fe, Co and Ni (±0.03 eV per atom)

compound  a (Å)   volume per formula unit (Å³)  Q–S distance (Å)  energy of formation (eV per formula unit)
MgTi2S4   10.305  136.8                         2.49              −10.76
MgCr2S4   10.119  129.5                         2.41              −8.17
MgFe2S4   9.865   120.0                         2.32              −4.78
MgCo2S4   9.735   115.3                         2.28              −5.52
MgNi2S4   9.884   120.7                         2.33              −4.46